# Reactions of solids, 0 K (calculated)

3 BeBr2 + 2 LaF3 -> 3 BeF2 + 2 LaBr3   -363 ± 12 kJ/mol
3 ZnCl2 + Sc2S3 -> 3 ZnS + 2 ScCl3   -179 ± 30 kJ/mol
3 CaTe + 2 LuI3 -> 3 CaI2 + Lu2Te3   -161 ± 40 kJ/mol
AlI3 + LaF3 -> AlF3 + LaI3   -161 ± 6 kJ/mol
2 K2S + HfBr4 -> 4 KBr + HfS2   -628 ± 20 kJ/mol
4 RbI + HfBr4 -> 4 RbBr + HfI4   -8 ± 9 kJ/mol
4 NdI3 + 3 HfF4 -> 4 NdF3 + 3 HfI4   -87 ± 20 kJ/mol
2 Li3N + 3 CdTe -> 3 Li2Te + Cd3N2   -172 ± 50 kJ/mol

* * *

3 BeF2 + La2S3 ⟶ 3 BeS + 2 LaF3
Formation energies (kcal/mol): BeF2 -247.4; La2S3 -287.1; BeS -61.6; LaF3 -412.2.
ΔE = 3×(-61.6) + 2×(-412.2) − 3×(-247.4) − 1×(-287.1) ≈ 20 ± 7 kcal/mol

Ca3N2 + 3 SrBr2 ⟶ 3 CaBr2 + Sr3N2
Formation energies (kcal/mol): Ca3N2 -97; SrBr2 -170; CaBr2 -161; Sr3N2 -68.
ΔE = 3×(-161) + 1×(-68) − 1×(-97) − 3×(-170) = 56 ± 11 kcal/mol

Rb2Se + MgBr2 ⟶ 2 RbBr + MgSe
Formation energies (kcal/mol): Rb2Se -86.4; MgBr2 -122.4; RbBr -92.9; MgSe -70.2.
ΔE = 2×(-92.9) + 1×(-70.2) − 1×(-86.4) − 1×(-122.4) ≈ -47 ± 4 kcal/mol

* * *

4 Na3N + 3 ZrF4 = 12 NaF + Zr3N4
Formation energies (kcal/mol): Na3N 18.9; ZrF4 -458.6; NaF -137.7; Zr3N4 -271.7.
ΔE = 12×(-137.7) + 1×(-271.7) − 4×(18.9) − 3×(-458.6) ≈ -624 ± 20 kcal/mol

3 SrCl2 + Lu2O3 = 3 SrO + 2 LuCl3
Formation energies (kcal/mol): SrCl2 -200.2; Lu2O3 -458.3; SrO -141.8; LuCl3 -227.8.
ΔE = 3×(-141.8) + 2×(-227.8) − 3×(-200.2) − 1×(-458.3) ≈ 178 ± 5 kcal/mol

2 CdF2 + ZrS2 = 2 CdS + ZrF4
Formation energies (kcal/mol): CdF2 -168.6; ZrS2 -120.6; CdS -36.9; ZrF4 -458.6.
ΔE = 2×(-36.9) + 1×(-458.6) − 2×(-168.6) − 1×(-120.6) ≈ -75 ± 5 kcal/mol

* * *

3 BaTe + Al2S3 -> 3 BaS + Al2Te3   39 ± 8 kcal/mol
2 GaN + Sc2O3 -> Ga2O3 + 2 ScN   63 ± 7 kcal/mol
GaCl3 + ScN -> GaN + ScCl3   -36 ± 5 kcal/mol
3 Cs2Se + 2 LaBr3 -> 6 CsBr + La2Se3   -148 ± 12 kcal/mol
MgI2 + ZnF2 -> MgF2 + ZnI2   -49 ± 1 kcal/mol
2 CsI + BeCl2 -> 2 CsCl + BeI2   24 ± 1.2 kcal/mol
Na2O + SrS -> Na2S + SrO   -17 ± 3 kcal/mol
2 Li2O + HfI4 -> 4 LiI + HfO2   -122 ± 4 kcal/mol
2 Ag2O + HfF4 -> 4 AgF + HfO2   17 ± 4 kcal/mol
3 BeBr2 + Gd2Te3 -> 3 BeTe + 2 GdBr3   -22 ± 10 kcal/mol

* * *

3 MgBr2 + Sc2Te3 = 3 MgTe + 2 ScBr3   182 ± 40 kJ/mol
3 CaS + 2 LaF3 = 3 CaF2 + La2S3   −25 ± 30 kJ/mol
3 Cs2Se + 2 NdCl3 = 6 CsCl + Nd2Se3   −530 ± 50 kJ/mol
BaSe + CdS = BaS + CdSe   −2 ± 12 kJ/mol

* * *

AlBr3 + GaI3 -> AlI3 + GaBr3   0.48 ± 0.06 eV
ZnSe + CdCl2 -> ZnCl2 + CdSe   0.07 ± 0.15 eV
3 ZnBr2 + 2 LuF3 -> 3 ZnF2 + 2 LuBr3   4.91 ± 0.12 eV
3 Ag2Te + 2 GaF3 -> 6 AgF + Ga2Te3   9.82 ± 0.5 eV
3 CdF2 + 2 LaCl3 -> 3 CdCl2 + 2 LaF3   -3.78 ± 0.12 eV
3 Li2Te + 2 GaBr3 -> 6 LiBr + Ga2Te3   -4.93 ± 0.5 eV
Ga2Se3 + 2 LaCl3 -> 2 GaCl3 + La2Se3   3.67 ± 0.4 eV
Rb2O + SrSe -> Rb2Se + SrO   -1.78 ± 0.15 eV